## Relaxed crystal structures (computed, ±5 kJ/mol per atom)

KNaSiF6
Space group Pnma (No. 62), 36 atoms in the conventional cell
Cell: a = 9.292 Å, b = 5.371 Å, c = 9.553 Å
K ×4 at 0.4795 0.2500 0.1746; neighbours 9 F at 2.62–2.97 Å
Na ×4 at 0.6257 0.2500 0.5515; neighbours 10 F at 2.27–2.85 Å
Si ×4 at 0.7698 0.2500 0.9213; neighbours 6 F at 1.67–1.71 Å
F ×8 at 0.6749 0.0277 0.0047; neighbours 1 Si at 1.68 Å, 1 Na at 2.42 Å, 2 K at 2.69–2.71 Å
F ×8 at 0.8687 0.4729 0.8454; neighbours 1 Si at 1.67 Å, 2 Na at 2.47–2.85 Å, 1 K at 2.62 Å
F ×4 at 0.6519 0.2500 0.7883; neighbours 1 Si at 1.68 Å, 1 Na at 2.27 Å, 2 K at 2.97 Å
F ×4 at 0.1102 0.7500 0.9432; neighbours 1 Si at 1.71 Å, 3 Na at 2.42–2.69 Å, 1 K at 2.70 Å
Volume 119.2 Å³ per formula unit, formation energy -2961 kJ/mol

---

CsK2TlF6
Space group Fm-3m (No. 225), 40 atoms in the conventional cell
Cell: a = 9.705 Å
Cs ×4 at 0.0000 0.0000 0.5000; neighbours 6 F at 2.72 Å
K ×8 at 0.2500 0.2500 0.7500; neighbours 6 K at 4.85 Å
Tl ×4 at 0.5000 0.0000 0.5000; neighbours 6 F at 2.13 Å
F ×24 at 0.7196 0.0000 0.5000; neighbours 1 Tl at 2.13 Å, 1 Cs at 2.72 Å
Volume 228.5 Å³ per formula unit, formation energy -2370 kJ/mol

---

Li3Co4SnO8
Space group P-1 (No. 2), 16 atoms in the conventional cell
Cell: a = 5.853 Å, b = 5.878 Å, c = 5.923 Å, α = 118.88 °, β = 118.66 °, γ = 90.88 °
Li ×1 at 0.0000 0.5000 0.0000; neighbours 6 O at 2.05–2.17 Å
Li ×1 at 0.5000 0.0000 0.5000; neighbours 6 O at 2.08–2.26 Å
Li ×1 at 0.0000 0.0000 0.5000; neighbours 6 O at 2.15–2.36 Å
Co ×1 at 0.5000 0.5000 0.0000; neighbours 6 O at 2.07–2.15 Å
Co ×1 at 0.0000 0.0000 0.0000; neighbours 6 O at 2.07–2.16 Å
Co ×1 at 0.5000 0.5000 0.5000; neighbours 6 O at 1.95–1.97 Å
Co ×1 at 0.5000 0.0000 0.0000; neighbours 6 O at 2.07–2.14 Å
Sn ×1 at 0.0000 0.5000 0.5000; neighbours 6 O at 2.04–2.06 Å
O ×2 at 0.2635 0.7354 0.5037; neighbours 2 Co at 1.97–2.14 Å, 1 Sn at 2.04 Å, 3 Li at 2.08–2.21 Å
O ×2 at 0.7642 0.2631 0.0250; neighbours 1 Sn at 2.05 Å, 2 Li at 2.05–2.26 Å, 3 Co at 2.07–2.10 Å
O ×2 at 0.7414 0.7347 0.4989; neighbours 3 Co at 1.96–2.16 Å, 1 Sn at 2.06 Å, 2 Li at 2.12–2.15 Å
O ×2 at 0.2766 0.2701 0.0471; neighbours 4 Co at 1.95–2.07 Å, 2 Li at 2.13–2.36 Å
Volume 148.3 Å³ per formula unit, formation energy -2593 kJ/mol

---

SrUSe2O8
Space group P-1 (No. 2), 24 atoms in the conventional cell
Cell: a = 5.640 Å, b = 6.747 Å, c = 11.262 Å, α = 104.58 °, β = 93.68 °, γ = 109.57 °
Sr ×2 at 0.3355 0.7478 0.5597; neighbours 8 O at 2.44–2.86 Å
U ×2 at 0.1656 0.2592 0.1631; neighbours 7 O at 1.78–2.56 Å
Se ×2 at 0.6969 0.1910 0.8747; neighbours 3 O at 1.68–1.72 Å
Se ×2 at 0.7303 0.6946 0.3407; neighbours 3 O at 1.66–1.77 Å
O ×2 at 0.0994 0.8692 0.0321; neighbours 1 Se at 1.72 Å, 2 U at 2.36–2.56 Å
O ×2 at 0.1112 0.5838 0.1571; neighbours 1 Se at 1.68 Å, 1 U at 2.33 Å
O ×2 at 0.5604 0.6636 0.9100; neighbours 1 U at 1.78 Å
O ×2 at 0.9255 0.6218 0.4224; neighbours 1 Se at 1.66 Å, 2 Sr at 2.45–2.50 Å
O ×2 at 0.6824 0.9818 0.7501; neighbours 1 Se at 1.70 Å, 1 U at 2.44 Å, 1 Sr at 2.57 Å
O ×2 at 0.1062 0.8161 0.7592; neighbours 1 U at 1.80 Å, 1 Sr at 2.68 Å
O ×2 at 0.6840 0.8979 0.4433; neighbours 1 Se at 1.66 Å, 2 Sr at 2.44–2.50 Å
O ×2 at 0.5572 0.5161 0.6563; neighbours 1 Se at 1.77 Å, 1 U at 2.31 Å, 2 Sr at 2.68–2.86 Å
Volume 192.8 Å³ per formula unit, formation energy -2599 kJ/mol

---

Na2BeSi2O6
Space group Cc (No. 9), 132 atoms in the conventional cell
Cell: a = 20.794 Å, b = 6.943 Å, c = 14.792 Å, β = 134.65 °
Na ×4 at 0.3001 0.8803 0.3551; neighbours 7 O at 2.23–3.04 Å
Na ×4 at 0.2796 0.8686 0.6450; neighbours 6 O at 2.24–2.84 Å
Na ×4 at 0.4462 0.3695 0.6471; neighbours 6 O at 2.23–2.65 Å
Na ×4 at 0.4622 0.6154 0.8596; neighbours 6 O at 2.34–2.87 Å
Na ×4 at 0.1346 0.6185 0.8547; neighbours 6 O at 2.24–2.86 Å
Na ×4 at 0.1043 0.3652 0.6406; neighbours 6 O at 2.34–2.84 Å
Be ×4 at 0.9377 0.6251 0.5005; neighbours 4 O at 1.62 Å
Be ×4 at 0.8012 0.8757 0.0000; neighbours 4 O at 1.62 Å
Be ×4 at 0.1339 0.1249 0.4995; neighbours 4 O at 1.60–1.66 Å
Si ×4 at 0.2752 0.3847 0.3087; neighbours 4 O at 1.58–1.67 Å
Si ×4 at 0.2987 0.3612 0.6567; neighbours 4 O at 1.59–1.67 Å
Si ×4 at 0.1420 0.1122 0.8432; neighbours 4 O at 1.59–1.67 Å
Si ×4 at 0.4661 0.8646 0.6909; neighbours 4 O at 1.58–1.67 Å
Si ×4 at 0.9727 0.3808 0.3685; neighbours 4 O at 1.59–1.66 Å
Si ×4 at 0.1043 0.8701 0.6317; neighbours 4 O at 1.59–1.66 Å
O ×4 at 0.9522 0.4475 0.1180; neighbours 1 Si at 1.58 Å, 1 Be at 1.62 Å, 3 Na at 2.26–3.04 Å
O ×4 at 0.2409 0.8129 0.4627; neighbours 1 Si at 1.59 Å, 1 Be at 1.62 Å, 2 Na at 2.24–2.65 Å
O ×4 at 0.1676 0.3201 0.2158; neighbours 2 Si at 1.65–1.67 Å, 2 Na at 2.38–2.62 Å
O ×4 at 0.1157 0.9349 0.5405; neighbours 1 Si at 1.59 Å, 1 Be at 1.60 Å, 2 Na at 2.34–2.61 Å
O ×4 at 0.5752 0.1834 0.9580; neighbours 1 Si at 1.59 Å, 1 Be at 1.61 Å, 2 Na at 2.34–2.59 Å
O ×4 at 0.2916 0.5509 0.7178; neighbours 2 Si at 1.66 Å, 2 Na at 2.39–2.59 Å
O ×4 at 0.4510 0.9279 0.7837; neighbours 2 Si at 1.66 Å, 2 Na at 2.38–2.61 Å
O ×4 at 0.4062 0.6772 0.6209; neighbours 1 Si at 1.58 Å, 1 Be at 1.62 Å, 2 Na at 2.23–2.87 Å
O ×4 at 0.4075 0.2993 0.7701; neighbours 2 Si at 1.66 Å, 2 Na at 2.40–2.50 Å
O ×4 at 0.7785 0.0646 0.0374; neighbours 1 Si at 1.59 Å, 1 Be at 1.62 Å, 2 Na at 2.24–2.65 Å
O ×4 at 0.3347 0.8026 0.8810; neighbours 1 Si at 1.58 Å, 1 Be at 1.63 Å, 2 Na at 2.26–2.84 Å
O ×4 at 0.0023 0.1883 0.0520; neighbours 1 Si at 1.59 Å, 1 Be at 1.62 Å, 2 Na at 2.39–2.41 Å
O ×4 at 0.4519 0.0610 0.9498; neighbours 1 Si at 1.59 Å, 1 Be at 1.62 Å, 2 Na at 2.39–2.42 Å
O ×4 at 0.2397 0.1820 0.6307; neighbours 1 Si at 1.59 Å, 1 Be at 1.66 Å, 2 Na at 2.29–2.63 Å
O ×4 at 0.2844 0.5720 0.3780; neighbours 1 Si at 1.58 Å, 1 Be at 1.62 Å, 2 Na at 2.23–2.84 Å
O ×4 at 0.0735 0.6981 0.2818; neighbours 2 Si at 1.66 Å, 2 Na at 2.38–2.62 Å
O ×4 at 0.1092 0.9324 0.8690; neighbours 1 Si at 1.59 Å, 1 Be at 1.66 Å, 2 Na at 2.29–2.61 Å
O ×4 at 0.1379 0.9491 0.2302; neighbours 2 Si at 1.66 Å, 2 Na at 2.39–2.50 Å
Volume 126.6 Å³ per formula unit, formation energy -3102 kJ/mol

---

Ba2MgCuCr2F14
Space group C2/c (No. 15), 80 atoms in the conventional cell
Cell: a = 13.829 Å, b = 5.147 Å, c = 14.338 Å, β = 91.33 °
Ba ×8 at 0.1852 0.9320 0.6208; neighbours 12 F at 2.62–3.38 Å
Mg ×4 at 0.5000 0.9487 0.7500; neighbours 6 F at 2.06–2.13 Å
Cr ×8 at 0.1188 0.9899 0.8733; neighbours 6 F at 1.88–1.92 Å
Cu ×4 at 0.5000 0.0000 0.0000; neighbours 6 F at 1.90–2.30 Å
F ×8 at 0.4952 0.3858 0.3372; neighbours 1 Cr at 1.89 Å, 1 Mg at 2.13 Å, 1 Ba at 2.75 Å
F ×8 at 0.1362 0.7153 0.4527; neighbours 1 Cr at 1.91 Å, 1 Cu at 2.30 Å, 2 Ba at 2.73–2.81 Å
F ×8 at 0.2531 0.4055 0.5916; neighbours 1 Cr at 1.88 Å, 3 Ba at 2.65–3.29 Å
F ×8 at 0.0508 0.5647 0.6223; neighbours 1 Cu at 1.90 Å, 1 Mg at 2.07 Å, 1 Ba at 2.65 Å
F ×8 at 0.1681 0.1972 0.7758; neighbours 1 Cr at 1.90 Å, 2 Ba at 2.62–2.76 Å
F ×8 at 0.1090 0.6981 0.7908; neighbours 1 Cr at 1.91 Å, 1 Mg at 2.06 Å, 2 Ba at 2.94–3.38 Å
F ×8 at 0.4228 0.6894 0.0174; neighbours 1 Cr at 1.92 Å, 1 Cu at 1.94 Å, 1 Ba at 2.79 Å
Volume 255.1 Å³ per formula unit, formation energy -6445 kJ/mol

---

K4MgW3O12
Space group P-1 (No. 2), 40 atoms in the conventional cell
Cell: a = 7.738 Å, b = 9.838 Å, c = 9.908 Å, α = 93.13 °, β = 106.29 °, γ = 105.61 °
K ×2 at 0.6406 0.5639 0.8835; neighbours 6 O at 2.59–2.82 Å
K ×1 at 0.0000 0.0000 0.0000; neighbours 6 O at 2.73–2.82 Å
K ×2 at 0.7807 0.2399 0.7778; neighbours 7 O at 2.59–3.50 Å
K ×2 at 0.7461 0.5259 0.4722; neighbours 8 O at 2.70–3.27 Å
K ×1 at 0.5000 0.0000 0.0000; neighbours 8 O at 2.80–3.30 Å
Mg ×2 at 0.1584 0.8769 0.5480; neighbours 5 O at 1.99–2.14 Å
W ×2 at 0.1180 0.6410 0.8100; neighbours 4 O at 1.77–1.80 Å
W ×2 at 0.2401 0.1849 0.7454; neighbours 5 O at 1.76–2.77 Å
W ×2 at 0.6168 0.8514 0.6081; neighbours 4 O at 1.76–1.80 Å
O ×2 at 0.2458 0.0035 0.7324; neighbours 1 W at 1.80 Å, 1 Mg at 1.99 Å, 1 K at 2.83 Å
O ×2 at 0.4463 0.3038 0.7262; neighbours 1 W at 1.77 Å, 3 K at 2.72–2.99 Å
O ×2 at 0.6035 0.6724 0.6296; neighbours 1 W at 1.76 Å, 3 K at 2.70–2.76 Å
O ×2 at 0.8978 0.5133 0.7853; neighbours 1 W at 1.77 Å, 3 K at 2.59–3.02 Å
O ×2 at 0.0329 0.2201 0.6354; neighbours 1 W at 1.80 Å, 1 Mg at 1.99 Å, 2 K at 2.75–3.05 Å
O ×2 at 0.3876 0.8536 0.5027; neighbours 1 W at 1.79 Å, 1 Mg at 2.01 Å, 1 K at 2.70 Å
O ×2 at 0.1131 0.6961 0.6386; neighbours 1 W at 1.80 Å, 1 Mg at 2.03 Å, 2 K at 2.85–2.97 Å
O ×2 at 0.1574 0.7842 0.9434; neighbours 1 W at 1.78 Å, 3 K at 2.70–2.82 Å
O ×2 at 0.6767 0.9497 0.7777; neighbours 1 W at 1.77 Å, 3 K at 2.73–2.98 Å
O ×2 at 0.2000 0.0780 0.4707; neighbours 2 W at 1.80–2.77 Å, 1 Mg at 2.14 Å
O ×2 at 0.2385 0.2167 0.9213; neighbours 1 W at 1.76 Å, 4 K at 2.59–3.50 Å
O ×2 at 0.2953 0.5560 0.8621; neighbours 1 W at 1.77 Å, 3 K at 2.60–3.27 Å
Volume 345.2 Å³ per formula unit, formation energy -4653 kJ/mol

---

Ta11Al4
Space group P2/m (No. 10), 30 atoms in the conventional cell
Cell: a = 9.949 Å, b = 5.185 Å, c = 10.011 Å, β = 90.41 °
Ta ×4 at 0.3185 0.2495 0.3150; neighbours 10 Ta at 2.59–3.29 Å, 4 Al at 2.87–2.91 Å
Ta ×4 at 0.8188 0.7462 0.1784; neighbours 10 Ta at 2.55–3.35 Å, 4 Al at 2.87–2.91 Å
Ta ×2 at 0.1019 0.5000 0.1023; neighbours 9 Ta at 2.76–3.29 Å, 6 Al at 2.96–3.07 Å
Ta ×2 at 0.6031 0.0000 0.3978; neighbours 11 Ta at 2.74–3.35 Å, 4 Al at 2.97–3.08 Å
Ta ×2 at 0.0365 0.5000 0.3694; neighbours 12 Ta at 2.72–3.22 Å, 2 Al at 2.83 Å
Ta ×2 at 0.5363 0.0000 0.1271; neighbours 10 Ta at 2.64–3.21 Å, 4 Al at 2.78–2.82 Å
Ta ×2 at 0.6288 0.5000 0.9627; neighbours 10 Ta at 2.67–3.21 Å, 4 Al at 2.77–2.82 Å
Ta ×2 at 0.8707 0.0000 0.4644; neighbours 12 Ta at 2.66–3.22 Å, 2 Al at 2.82 Å
Ta ×2 at 0.7585 0.5000 0.4331; neighbours 2 Al at 2.66–2.74 Å, 10 Ta at 2.83–3.04 Å
Al ×2 at 0.2633 0.0000 0.0648; neighbours 2 Al at 2.69–2.78 Å, 10 Ta at 2.78–3.07 Å
Al ×2 at 0.5672 0.5000 0.2349; neighbours 11 Ta at 2.74–3.08 Å, 1 Al at 2.74 Å
Al ×2 at 0.9337 0.0000 0.7393; neighbours 2 Al at 2.69–2.78 Å, 10 Ta at 2.82–3.06 Å
Al ×1 at 0.5000 0.5000 0.5000; neighbours 10 Ta at 2.66–2.97 Å, 2 Al at 2.74 Å
Al ×1 at 0.0000 0.0000 0.0000; neighbours 4 Al at 2.69 Å, 8 Ta at 2.87–2.96 Å
Volume 258.2 Å³ per formula unit, formation energy -291 kJ/mol